Crystal structures (computed, ±5 kJ/mol per atom)

Nd3Pd4
Space group R-3 (No. 148), 42 atoms in the conventional cell
Cell: a = 13.490 Å, c = 5.727 Å
Nd ×18 at 0.4988 0.3754 0.0951
Pd ×3 at 0.0000 0.0000 0.0000
Pd ×3 at 0.3333 0.6667 0.1667
Pd ×18 at 0.3881 0.9410 0.3887
Volume 150.4 Å³ per formula unit, formation energy -588 kJ/mol

Mn3PtF6
Space group P1 (No. 1), 10 atoms in the conventional cell
Cell: a = 5.265 Å, b = 5.362 Å, c = 5.485 Å, α = 111.51 °, β = 93.09 °, γ = 96.65 °
Mn ×1 at 0.0165 0.5139 0.9819
Mn ×1 at 0.5168 0.4832 0.4817
Mn ×1 at 0.0678 0.9928 0.5380
Pt ×1 at 0.9113 0.0029 0.9952
F ×1 at 0.3085 0.3645 0.7553
F ×1 at 0.7823 0.6496 0.2903
F ×1 at 0.8164 0.3107 0.6027
F ×1 at 0.2628 0.6778 0.3317
F ×1 at 0.5758 0.8681 0.7848
F ×1 at 0.2418 0.1366 0.2385
Volume 142.3 Å³ per formula unit, formation energy -2143 kJ/mol

Zr4Ni2Al
Space group R3m (No. 160), 84 atoms in the conventional cell
Cell: a = 8.772 Å, c = 22.907 Å
Zr ×9 at 0.2704 0.1352 0.5439
Zr ×9 at 0.1202 0.2404 0.3385
Zr ×9 at 0.2090 0.4180 0.4841
Zr ×9 at 0.4744 0.5256 0.3826
Zr ×9 at 0.0822 0.5411 0.6062
Zr ×3 at 0.0000 0.0000 0.4451
Al ×9 at 0.8773 0.4387 0.4909
Al ×3 at 0.6667 0.3333 0.3794
Ni ×9 at 0.7115 0.8558 0.6060
Ni ×9 at 0.8247 0.1753 0.4210
Ni ×3 at 0.6667 0.3333 0.5780
Ni ×3 at 0.0000 0.0000 0.6461
Volume 127.2 Å³ per formula unit, formation energy -203 kJ/mol

Na7CaHf3Si3P3O24
Space group P1 (No. 1), 123 atoms in the conventional cell
Cell: a = 9.077 Å, b = 9.086 Å, c = 22.159 Å, α = 89.60 °, β = 89.26 °, γ = 60.13 °
Na: neighbours 5 to 8 O at 2.23–3.04 Å
Ca: neighbours 6 to 7 O at 2.17–3.07 Å
Hf: neighbours 6 O at 1.96–2.22 Å
Si: neighbours 4 O at 1.58–1.67 Å
P: neighbours 4 O at 1.50–1.57 Å
O: neighbours 0 to 1 P at 1.50–1.57 Å, 0 to 1 Ca at 2.17–3.07 Å, 0 to 4 Na at 2.23–3.04 Å, 0 to 1 Hf at 1.96–2.22 Å, 0 to 1 Si at 1.58–1.67 Å
Volume 528.2 Å³ per formula unit, formation energy -11900 kJ/mol

BaSrTbCeO6
Space group P-1 (No. 2), 20 atoms in the conventional cell
Cell: a = 6.038 Å, b = 6.074 Å, c = 8.558 Å, α = 89.91 °, β = 89.91 °, γ = 89.81 °
Ba ×2 at 0.4941 0.4739 0.2500; neighbours 10 O at 2.67–3.43 Å
Sr ×2 at 0.0066 0.9675 0.2505; neighbours 8 O at 2.53–3.09 Å
Tb ×1 at 0.5000 0.0000 0.0000; neighbours 6 O at 2.15 Å
Tb ×1 at 0.0000 0.5000 0.5000; neighbours 6 O at 2.15–2.18 Å
Ce ×1 at 0.0000 0.5000 0.0000; neighbours 6 O at 2.22–2.25 Å
Ce ×1 at 0.5000 0.0000 0.5000; neighbours 6 O at 2.22–2.25 Å
O ×2 at 0.7855 0.7947 0.9490; neighbours 1 Tb at 2.17 Å, 1 Ce at 2.25 Å, 2 Sr at 2.56–3.09 Å, 1 Ba at 2.91 Å
O ×2 at 0.7171 0.2909 0.5327; neighbours 1 Tb at 2.15 Å, 1 Ce at 2.22 Å, 2 Ba at 2.67–2.98 Å, 1 Sr at 2.94 Å
O ×2 at 0.7094 0.2826 0.9661; neighbours 1 Tb at 2.15 Å, 1 Ce at 2.22 Å, 2 Ba at 2.67–2.99 Å, 1 Sr at 2.94 Å
O ×2 at 0.7965 0.7875 0.5504; neighbours 1 Tb at 2.18 Å, 1 Ce at 2.25 Å, 2 Sr at 2.56–3.06 Å, 1 Ba at 2.92 Å
O ×2 at 0.5886 0.0015 0.2455; neighbours 1 Tb at 2.17 Å, 1 Ce at 2.24 Å, 1 Sr at 2.53 Å, 2 Ba at 2.92–3.26 Å
O ×2 at 0.9303 0.5438 0.2545; neighbours 1 Tb at 2.16 Å, 1 Ce at 2.23 Å, 1 Sr at 2.62 Å, 2 Ba at 2.67–3.43 Å
Volume 156.9 Å³ per formula unit, formation energy -3287 kJ/mol

LaCoSb3
Space group Pbcm (No. 57), 40 atoms in the conventional cell
Cell: a = 12.921 Å, b = 6.120 Å, c = 12.120 Å
La ×4 at 0.1962 0.7279 0.7500; neighbours 9 Sb at 3.24–3.34 Å, 2 Co at 3.35 Å, 4 La at 4.21–4.40 Å
La ×4 at 0.7994 0.7500 0.5000; neighbours 9 Sb at 3.25–3.52 Å, 2 Co at 3.58 Å, 4 La at 4.21–4.40 Å
Co ×8 at 0.4053 0.5396 0.3644; neighbours 6 Sb at 2.57–2.62 Å, 1 Co at 2.77 Å, 2 La at 3.35–3.58 Å
Sb ×4 at 0.5270 0.7500 0.5000; neighbours 4 Co at 2.57–2.61 Å, 5 Sb at 3.13–3.33 Å, 1 La at 3.52 Å
Sb ×4 at 0.4431 0.8912 0.2500; neighbours 4 Co at 2.57–2.61 Å, 3 Sb at 3.02–3.33 Å, 1 La at 3.27 Å
Sb ×4 at 0.2844 0.7500 0.5000; neighbours 2 Co at 2.61 Å, 1 Sb at 3.13 Å, 4 La at 3.24 Å
Sb ×8 at 0.9979 0.4882 0.8760; neighbours 4 Sb at 3.01–3.06 Å, 4 La at 3.32–3.38 Å
Sb ×4 at 0.2914 0.2331 0.7500; neighbours 2 Co at 2.62 Å, 1 Sb at 3.02 Å, 4 La at 3.25–3.33 Å
Volume 119.8 Å³ per formula unit, formation energy -344 kJ/mol

BiZrO4
Space group P-1 (No. 2), 24 atoms in the conventional cell
Cell: a = 5.315 Å, b = 7.646 Å, c = 7.686 Å, α = 87.01 °, β = 87.88 °, γ = 83.48 °
Zr ×2 at 0.2000 0.3409 0.3914; neighbours 7 O at 2.08–2.25 Å
Zr ×2 at 0.2141 0.8751 0.3341; neighbours 7 O at 2.05–2.42 Å
Bi ×2 at 0.7319 0.1707 0.1689; neighbours 6 O at 2.04–2.22 Å
Bi ×2 at 0.7426 0.6371 0.1520; neighbours 7 O at 2.25–2.57 Å
O ×2 at 0.0108 0.3367 0.1409; neighbours 3 Bi at 2.06–2.57 Å, 1 Zr at 2.21 Å
O ×2 at 0.5037 0.4064 0.2219; neighbours 2 Bi at 2.10–2.32 Å, 1 Zr at 2.12 Å
O ×2 at 0.3776 0.8029 0.0842; neighbours 2 Bi at 2.04–2.26 Å, 1 Zr at 2.15 Å
O ×2 at 0.4116 0.0905 0.3010; neighbours 2 Zr at 2.05–2.24 Å, 1 Bi at 2.09 Å
O ×2 at 0.9061 0.9188 0.1648; neighbours 2 Bi at 2.04–2.42 Å, 1 Zr at 2.12 Å
O ×2 at 0.0557 0.6106 0.3726; neighbours 3 Zr at 2.12–2.28 Å, 1 Bi at 2.40 Å
O ×2 at 0.9460 0.1390 0.4126; neighbours 3 Zr at 2.10–2.42 Å, 1 Bi at 2.22 Å
O ×2 at 0.4487 0.2790 0.5946; neighbours 2 Zr at 2.08–2.10 Å, 1 Bi at 2.25 Å
Volume 77.4 Å³ per formula unit, formation energy -1368 kJ/mol